# Crystal structures of NaEuSnSbO6 (computed, from a machine-learned potential, ±1.5 kcal/mol)

A) F-43m, 124.6 Å³ per formula unit, relative energy 9.1 kcal/mol
   Na: 12 O at 2.80 Å
   Eu: 12 O at 2.80 Å
   Sn: 6 O at 2.02 Å
   Sb: 6 O at 1.95 Å
   O: 1 Sb at 1.95 Å, 1 Sn at 2.02 Å, 2 Eu at 2.80 Å, 2 Na at 2.80 Å

B) Pnnn, 122.4 Å³ per formula unit, relative energy 0.0 kcal/mol
   Na: 8 O at 2.39–2.98 Å
   Eu: 12 O at 2.51–3.21 Å
   Sn: 6 O at 2.04–2.05 Å
   Sb: 6 O at 1.97 Å
   O: 1 Sb at 1.97 Å, 1 Sn at 2.04–2.05 Å, 1 to 2 Na at 2.39–2.98 Å, 2 Eu at 2.51–3.21 Å


# Crystal structures of NaFe2O4 (±7 meV/atom)

A) C2/c, 78.9 Å³ per formula unit, relative energy 71 meV/atom; a = 8.387 Å, b = 8.375 Å, c = 6.143 Å, β = 133.0 °
   Na: 4 O at 2.14 Å
   Fe: 6 O at 1.84–2.20 Å
   O: 3 Fe at 1.84–2.20 Å, 1 Na at 2.14 Å

B) Pmc2_1, 69.5 Å³ per formula unit, relative energy 0 meV/atom; a = 2.910 Å, b = 10.629 Å, c = 8.986 Å
   Na: 8 O at 2.31–2.58 Å
   Fe: 6 O at 1.86–2.14 Å
   O: 3 Fe at 1.86–2.14 Å, 2 Na at 2.31–2.58 Å

C) P-1, 82.3 Å³ per formula unit, relative energy 46 meV/atom; a = 2.991 Å, b = 5.026 Å, c = 5.711 Å, α = 73.5 °, β = 89.5 °, γ = 88.0 °
   Na: 6 O at 2.36–2.43 Å
   Fe: 6 O at 1.85–2.13 Å
   O: 3 Fe at 1.85–2.13 Å, 1 to 2 Na at 2.36–2.43 Å